## Polymorphs of CaFe2As2O10 (calculated, ±10 kJ/mol)

a) P-1, 175.9 Å³ per formula unit, energy above the lowest 0.0 kJ/mol; a = 7.466 Å, b = 8.989 Å, c = 11.498 Å, α = 89.8 °, β = 89.6 °, γ = 65.8 °
   Ca: 6 to 7 O at 2.34–3.02 Å
   Fe: 6 O at 1.70–2.05 Å
   As: 4 O at 1.64–1.72 Å
   O: 0 to 1 As at 1.64–1.72 Å, 0 to 2 Fe at 1.70–2.05 Å, 0 to 1 Ca at 2.34–3.02 Å

b) C2, 179.5 Å³ per formula unit, energy above the lowest 25.9 kJ/mol; a = 8.752 Å, b = 5.890 Å, c = 7.599 Å, β = 113.6 °
   Ca: 6 O at 2.39–2.43 Å
   Fe: 6 O at 1.71–2.03 Å
   As: 4 O at 1.63–1.72 Å
   O: 0 to 1 As at 1.63–1.72 Å, 0 to 1 Ca at 2.39–2.43 Å, 0 to 2 Fe at 1.71–2.03 Å

* * *

## Polymorphs of CaFe2O4 (±7 meV/atom)

A) Pmmn, 83.9 Å³ per formula unit, relative energy 44 meV/atom; a = 5.906 Å, b = 11.063 Å, c = 5.135 Å
   Ca: 6 O at 2.29–2.41 Å
   Fe: 6 O at 1.95–2.14 Å
   O: 3 Fe at 1.95–2.14 Å, 1 to 2 Ca at 2.29–2.41 Å
B) Cm, 82.4 Å³ per formula unit, relative energy 118 meV/atom; a = 10.754 Å, b = 6.143 Å, c = 14.969 Å, β = 90.6 °
   Ca: 4 to 6 O at 2.15–2.30 Å
   Fe: 4 to 6 O at 1.86–2.18 Å
   O: 2 to 4 Fe at 1.86–2.18 Å, 0 to 2 Ca at 2.15–2.30 Å
C) P4/mmm, 90.6 Å³ per formula unit, relative energy 510 meV/atom; a = 5.203 Å, c = 3.346 Å
   Ca: 8 O at 2.43 Å
   Fe: 4 O at 1.84 Å
   O: 2 Fe at 1.84 Å, 2 Ca at 2.43 Å
D) Pnma, 73.2 Å³ per formula unit, relative energy 0 meV/atom; a = 9.168 Å, b = 3.004 Å, c = 10.638 Å
   Ca: 8 O at 2.34–2.54 Å
   Fe: 6 O at 1.97–2.07 Å
   O: 3 Fe at 1.97–2.07 Å, 2 Ca at 2.34–2.54 Å

* * *

## Polymorphs of CaFe2S4 (±1.1 kcal/mol)

a) Fdd2, 144.4 Å³ per formula unit, relative energy 0.0 kcal/mol; a = 11.341 Å, b = 13.131 Å, c = 7.755 Å
   Ca (0.500, 0.500, 0.545): 8 S at 2.70–3.51 Å
   Fe (0.135, 0.334, 0.367): 5 S at 2.30–2.58 Å
   S (0.564, 0.124, 0.335): 2 Fe at 2.32 Å, 2 Ca at 2.70–2.87 Å
   S (0.889, 0.090, 0.151): 3 Fe at 2.30–2.58 Å, 2 Ca at 2.85–3.51 Å

b) Fd-3m, 150.0 Å³ per formula unit, relative energy 15.3 kcal/mol; a = 10.628 Å; origin choice 2
   Ca (0.375, 0.875, 0.375): 4 S at 2.62 Å
   Fe (0.000, 0.500, 0.000): 6 S at 2.49 Å
   S (0.233, 0.733, 0.233): 3 Fe at 2.49 Å, 1 Ca at 2.62 Å

c) Imma, 142.0 Å³ per formula unit, relative energy 6.0 kcal/mol; a = 7.364 Å, b = 7.388 Å, c = 10.439 Å
   Ca (0.750, 0.250, 0.750): 6 S at 2.70–2.72 Å
   Fe (0.500, 0.250, 0.131): 4 S at 2.24–2.34 Å
   Fe (0.500, 0.000, 0.500): 6 S at 2.43–2.52 Å
   S (0.267, 0.250, 0.490): 3 Fe at 2.34–2.52 Å, 1 Ca at 2.72 Å
   S (0.000, 0.016, 0.232): 2 Fe at 2.24–2.43 Å, 2 Ca at 2.70 Å

d) Imma, 124.6 Å³ per formula unit, relative energy 10.6 kcal/mol; a = 6.920 Å, b = 7.248 Å, c = 9.936 Å
   Ca (0.000, 0.000, 0.000): 6 S at 2.68 Å
   Fe (0.750, 0.750, 0.750): 6 S at 2.37–2.39 Å
   Fe (0.500, 0.000, 0.000): 6 S at 2.30–2.34 Å
   S (0.500, 0.472, 0.231): 3 Fe at 2.30–2.37 Å, 1 Ca at 2.68 Å
   S (0.286, 0.250, 0.011): 3 Fe at 2.34–2.39 Å, 2 Ca at 2.69 Å